# Crystal structures (computed, ±0.03 eV/atom)

Li9Co5Mn2O16
Space group Pm (No. 6), 32 atoms in the conventional cell
Cell: a = 8.084 Å, b = 2.809 Å, c = 11.482 Å, β = 90.72 °
Li ×1 at 0.7427 0.5000 0.1375; neighbours 6 O at 1.98–2.24 Å
Li ×1 at 0.2323 0.5000 0.3849; neighbours 6 O at 2.04–2.27 Å
Li ×1 at 0.7758 0.5000 0.6064; neighbours 6 O at 1.97–2.35 Å
Li ×1 at 0.4942 0.0000 0.0087; neighbours 6 O at 1.90–2.20 Å
Li ×1 at 0.0015 0.0000 0.2604; neighbours 6 O at 1.91–2.18 Å
Li ×1 at 0.4990 0.0000 0.4967; neighbours 6 O at 2.01–2.13 Å
Li ×1 at 0.2608 0.5000 0.8730; neighbours 6 O at 2.02–2.27 Å
Li ×1 at 0.0092 0.0000 0.7377; neighbours 6 O at 1.89–2.22 Å
Li ×1 at 0.0020 0.0000 0.5001; neighbours 6 O at 2.03–2.07 Å
Mn ×1 at 0.0048 0.0000 0.0028; neighbours 6 O at 1.91–2.18 Å, 2 Mn at 2.81 Å
Mn ×1 at 0.7398 0.5000 0.8729; neighbours 6 O at 1.86–1.95 Å, 2 Mn at 2.81 Å
Co ×1 at 0.4994 0.0000 0.2528; neighbours 6 O at 1.90–1.92 Å
Co ×1 at 0.4976 0.0000 0.7454; neighbours 6 O at 1.88–1.97 Å
Co ×1 at 0.2562 0.5000 0.1264; neighbours 6 O at 1.89–1.98 Å
Co ×1 at 0.7549 0.5000 0.3758; neighbours 6 O at 1.82–1.97 Å
Co ×1 at 0.2447 0.5000 0.6227; neighbours 6 O at 1.83–1.97 Å
O ×1 at 0.0117 0.5000 0.1160; neighbours 2 Mn at 1.91 Å, 1 Co at 1.98 Å, 3 Li at 2.18–2.19 Å
O ×1 at 0.5111 0.5000 0.3636; neighbours 3 Co at 1.90–1.97 Å, 3 Li at 2.08–2.27 Å
O ×1 at 0.0184 0.5000 0.6280; neighbours 1 Co at 1.83 Å, 5 Li at 1.89–2.04 Å
O ×1 at 0.7353 0.0000 0.9859; neighbours 3 Mn at 1.91–2.18 Å, 3 Li at 1.97–2.24 Å
O ×1 at 0.2621 0.0000 0.2387; neighbours 3 Co at 1.91–1.92 Å, 3 Li at 2.12–2.20 Å
O ×1 at 0.7468 0.0000 0.4853; neighbours 2 Co at 1.89 Å, 4 Li at 1.99–2.07 Å
O ×1 at 0.5095 0.5000 0.8613; neighbours 1 Mn at 1.86 Å, 2 Co at 1.94 Å, 3 Li at 2.02–2.20 Å
O ×1 at 0.2646 0.0000 0.7403; neighbours 3 Co at 1.88–1.95 Å, 3 Li at 2.06 Å
O ×1 at 0.4892 0.5000 0.1384; neighbours 3 Co at 1.89–1.92 Å, 3 Li at 2.05 Å
O ×1 at 0.9795 0.5000 0.3722; neighbours 1 Co at 1.82 Å, 5 Li at 1.91–2.05 Å
O ×1 at 0.4882 0.5000 0.6363; neighbours 3 Co at 1.88–1.97 Å, 3 Li at 2.13–2.35 Å
O ×1 at 0.2591 0.0000 0.0101; neighbours 3 Li at 1.90–2.11 Å, 2 Co at 1.94 Å, 1 Mn at 2.06 Å
O ×1 at 0.7361 0.0000 0.2595; neighbours 3 Co at 1.91–1.94 Å, 3 Li at 1.98–2.15 Å
O ×1 at 0.2524 0.0000 0.5136; neighbours 2 Co at 1.88 Å, 4 Li at 2.01–2.04 Å
O ×1 at 0.9805 0.5000 0.8863; neighbours 3 Mn at 1.95 Å, 3 Li at 2.22–2.27 Å
O ×1 at 0.7403 0.0000 0.7601; neighbours 2 Mn at 1.91 Å, 1 Co at 1.97 Å, 3 Li at 2.19–2.28 Å
Volume 260.7 Å³ per formula unit, formation energy -1.835 eV/atom

Li3CoMnO5
Space group C2 (No. 5), 40 atoms in the conventional cell
Cell: a = 4.853 Å, b = 14.084 Å, c = 4.963 Å, β = 108.97 °
Li ×2 at 0.0000 0.9032 0.0000; neighbours 6 O at 1.97–2.12 Å
Li ×2 at 0.5000 0.7994 0.0000; neighbours 6 O at 1.99–2.10 Å
Li ×2 at 0.0000 0.6924 0.0000; neighbours 6 O at 2.04–2.15 Å
Li ×2 at 0.5000 0.5999 0.0000; neighbours 6 O at 1.97–2.14 Å
Li ×2 at 0.0000 0.5043 0.0000; neighbours 6 O at 2.06–2.12 Å
Li ×2 at 0.0000 0.5986 0.5000; neighbours 6 O at 2.01–2.04 Å
Mn ×2 at 0.5000 0.5039 0.5000; neighbours 6 O at 1.86–1.96 Å
Mn ×2 at 0.0000 0.7963 0.5000; neighbours 6 O at 1.84–1.97 Å
Co ×2 at 0.5000 0.9009 0.5000; neighbours 6 O at 1.89–1.94 Å
Co ×2 at 0.5000 0.6993 0.5000; neighbours 6 O at 1.91–1.93 Å
O ×4 at 0.2407 0.9009 0.7203; neighbours 1 Co at 1.92 Å, 2 Mn at 1.96–1.97 Å, 3 Li at 2.08–2.12 Å
O ×4 at 0.7430 0.7994 0.7188; neighbours 1 Mn at 1.90 Å, 2 Co at 1.93 Å, 3 Li at 2.10–2.15 Å
O ×4 at 0.2458 0.7073 0.7266; neighbours 1 Mn at 1.84 Å, 1 Co at 1.92 Å, 4 Li at 1.99–2.14 Å
O ×4 at 0.7216 0.5992 0.7300; neighbours 1 Mn at 1.86 Å, 1 Co at 1.91 Å, 4 Li at 1.97–2.06 Å
O ×4 at 0.7518 0.9940 0.7246; neighbours 1 Co at 1.89 Å, 1 Mn at 1.89 Å, 4 Li at 1.97–2.11 Å
Volume 80.2 Å³ per formula unit, formation energy -2.012 eV/atom

Li9Co5Mn2O16
Space group P2/m (No. 10), 32 atoms in the conventional cell
Cell: a = 9.480 Å, b = 2.810 Å, c = 10.020 Å, β = 99.96 °
Li ×2 at 0.7430 0.5000 0.8670; neighbours 6 O at 1.94–2.28 Å
Li ×2 at 0.7510 0.5000 0.3900; neighbours 6 O at 1.93–2.20 Å
Li ×2 at 0.4936 0.0000 0.7133; neighbours 5 O at 1.92–2.26 Å
Li ×1 at 0.0000 0.0000 0.0000; neighbours 6 O at 2.09–2.13 Å
Li ×1 at 0.0000 0.0000 0.5000; neighbours 6 O at 2.08–2.11 Å
Li ×1 at 0.5000 0.5000 0.5000; neighbours 6 O at 2.04 Å
Mn ×2 at 0.7556 0.0000 0.1323; neighbours 6 O at 1.86–1.93 Å, 2 Mn at 2.81 Å
Co ×2 at 0.7447 0.0000 0.6239; neighbours 6 O at 1.81–1.99 Å
Co ×1 at 0.5000 0.5000 0.0000; neighbours 6 O at 2.03–2.17 Å
Co ×2 at 0.9936 0.5000 0.7480; neighbours 6 O at 1.88–1.94 Å
O ×2 at 0.8753 0.5000 0.0802; neighbours 2 Mn at 1.93 Å, 1 Co at 1.94 Å, 3 Li at 2.09–2.28 Å
O ×2 at 0.8699 0.5000 0.5797; neighbours 3 Co at 1.88–1.94 Å, 3 Li at 2.04–2.11 Å
O ×2 at 0.6418 0.0000 0.9619; neighbours 1 Mn at 1.86 Å, 2 Co at 2.03 Å, 2 Li at 2.03 Å
O ×2 at 0.6401 0.0000 0.4544; neighbours 1 Co at 1.81 Å, 5 Li at 1.92–2.04 Å
O ×2 at 0.3531 0.5000 0.8087; neighbours 2 Mn at 1.90 Å, 3 Li at 2.06–2.26 Å, 1 Co at 2.17 Å
O ×2 at 0.3641 0.5000 0.3166; neighbours 2 Co at 1.90 Å, 4 Li at 1.94–2.05 Å
O ×2 at 0.1207 0.0000 0.1998; neighbours 3 Co at 1.90–1.99 Å, 3 Li at 2.10–2.13 Å
O ×2 at 0.1120 0.0000 0.6976; neighbours 2 Co at 1.92 Å, 1 Mn at 1.93 Å, 3 Li at 2.08–2.20 Å
Volume 262.9 Å³ per formula unit, formation energy -1.841 eV/atom

Li4Co3MnO8
Space group C2/m (No. 12), 32 atoms in the conventional cell
Cell: a = 4.943 Å, b = 2.806 Å, c = 18.834 Å, β = 96.08 °
Li ×4 at 0.8821 0.5000 0.6231; neighbours 6 O at 2.08–2.11 Å
Li ×4 at 0.8556 0.0000 0.1308; neighbours 6 O at 2.07–2.11 Å
Mn ×2 at 0.5000 0.0000 0.0000; neighbours 6 O at 1.92–2.17 Å, 2 Mn at 2.81 Å
Co ×4 at 0.2644 0.5000 0.7464; neighbours 6 O at 1.92 Å
Co ×2 at 0.0000 0.0000 0.5000; neighbours 6 O at 1.92 Å
O ×4 at 0.0747 0.0000 0.6926; neighbours 3 Co at 1.92 Å, 3 Li at 2.08–2.11 Å
O ×4 at 0.8103 0.5000 0.4461; neighbours 3 Co at 1.92 Å, 3 Li at 2.08–2.10 Å
O ×4 at 0.0459 0.5000 0.1996; neighbours 3 Co at 1.92 Å, 3 Li at 2.07–2.11 Å
O ×4 at 0.3480 0.5000 0.9388; neighbours 3 Mn at 1.92–2.17 Å, 3 Li at 2.07–2.10 Å
Volume 129.9 Å³ per formula unit, formation energy -1.862 eV/atom

Li7Co3Mn2O12
Space group P1 (No. 1), 24 atoms in the conventional cell
Cell: a = 5.622 Å, b = 6.335 Å, c = 6.347 Å, α = 96.95 °, β = 102.89 °, γ = 116.16 °
Li ×1 at 0.2484 0.5039 0.0049; neighbours 6 O at 2.00–2.11 Å
Li ×1 at 0.7431 0.1703 0.6686; neighbours 6 O at 1.99–2.13 Å
Li ×1 at 0.7383 0.8376 0.3219; neighbours 6 O at 2.02–2.18 Å
Li ×1 at 0.2629 0.1608 0.6754; neighbours 6 O at 2.02–2.18 Å
Li ×1 at 0.7516 0.4929 0.0035; neighbours 6 O at 2.03–2.11 Å
Li ×1 at 0.2610 0.8364 0.3247; neighbours 6 O at 2.02–2.19 Å
Li ×1 at 0.5016 0.0031 0.0053; neighbours 6 O at 1.99–2.07 Å
Mn ×1 at 0.0059 0.0042 0.0022; neighbours 6 O at 1.87–1.94 Å
Mn ×1 at 0.4958 0.6696 0.6690; neighbours 6 O at 1.86–1.94 Å
Co ×1 at 0.9963 0.3309 0.3316; neighbours 6 O at 1.88–1.96 Å
Co ×1 at 0.0004 0.6673 0.6677; neighbours 6 O at 1.91–1.94 Å
Co ×1 at 0.5010 0.3302 0.3315; neighbours 6 O at 1.89–1.94 Å
O ×1 at 0.8866 0.2405 0.0137; neighbours 1 Mn at 1.89 Å, 1 Co at 1.91 Å, 4 Li at 2.00–2.07 Å
O ×1 at 0.3614 0.8895 0.6603; neighbours 1 Mn at 1.86 Å, 1 Co at 1.91 Å, 4 Li at 2.02–2.08 Å
O ×1 at 0.3740 0.5691 0.3488; neighbours 1 Mn at 1.92 Å, 2 Co at 1.94–1.96 Å, 3 Li at 2.07 Å
O ×1 at 0.8690 0.9020 0.6794; neighbours 1 Co at 1.93 Å, 2 Mn at 1.94 Å, 3 Li at 2.10–2.15 Å
O ×1 at 0.3595 0.2404 0.0120; neighbours 1 Mn at 1.87 Å, 1 Co at 1.92 Å, 4 Li at 1.99–2.09 Å
O ×1 at 0.8667 0.5617 0.3489; neighbours 3 Co at 1.89–1.91 Å, 3 Li at 2.07–2.19 Å
O ×1 at 0.6349 0.7550 0.9808; neighbours 2 Mn at 1.87–1.94 Å, 4 Li at 2.02–2.11 Å
O ×1 at 0.1336 0.4367 0.6548; neighbours 1 Mn at 1.89 Å, 2 Co at 1.91–1.94 Å, 3 Li at 2.10–2.18 Å
O ×1 at 0.1277 0.0965 0.3184; neighbours 1 Mn at 1.89 Å, 2 Co at 1.93 Å, 3 Li at 2.08–2.15 Å
O ×1 at 0.6268 0.4334 0.6521; neighbours 2 Co at 1.92 Å, 1 Mn at 1.94 Å, 3 Li at 2.05–2.11 Å
O ×1 at 0.1124 0.7596 0.9863; neighbours 1 Mn at 1.89 Å, 1 Co at 1.91 Å, 4 Li at 2.01–2.08 Å
O ×1 at 0.6411 0.1085 0.3381; neighbours 2 Co at 1.88 Å, 4 Li at 1.99–2.04 Å
Volume 191.4 Å³ per formula unit, formation energy -1.962 eV/atom

Li9Co5Mn2O16
Space group P1 (No. 1), 32 atoms in the conventional cell
Cell: a = 5.612 Å, b = 6.328 Å, c = 7.518 Å, α = 88.84 °, β = 79.10 °, γ = 77.28 °
Li ×1 at 0.3738 0.6198 0.8625; neighbours 6 O at 2.01–2.21 Å
Li ×1 at 0.6225 0.8615 0.6130; neighbours 6 O at 1.99–2.23 Å
Li ×1 at 0.6149 0.3883 0.1486; neighbours 6 O at 1.96–2.25 Å
Li ×1 at 0.8797 0.6199 0.8704; neighbours 6 O at 1.96–2.14 Å
Li ×1 at 0.8646 0.1401 0.3778; neighbours 6 O at 2.01–2.18 Å
Li ×1 at 0.1208 0.3848 0.1366; neighbours 6 O at 1.93–2.18 Å
Li ×1 at 0.1434 0.8526 0.6109; neighbours 6 O at 1.97–2.22 Å
Li ×1 at 0.3767 0.1333 0.3794; neighbours 6 O at 2.00–2.16 Å
Li ×1 at 0.4954 0.5042 0.4956; neighbours 6 O at 1.97–2.08 Å
Mn ×1 at 0.0022 0.9979 0.0019; neighbours 6 O at 1.88–1.91 Å
Mn ×1 at 0.7455 0.2553 0.7439; neighbours 6 O at 1.82–1.98 Å
Co ×1 at 0.2516 0.2500 0.7479; neighbours 6 O at 1.87–1.96 Å
Co ×1 at 0.7479 0.7495 0.2532; neighbours 6 O at 1.89–1.97 Å
Co ×1 at 0.5011 0.9997 0.0007; neighbours 6 O at 1.89–1.92 Å
Co ×1 at 0.0011 0.4992 0.4989; neighbours 6 O at 1.90–1.95 Å
Co ×1 at 0.2519 0.7493 0.2527; neighbours 6 O at 1.89–1.96 Å
O ×1 at 0.3052 0.9500 0.8287; neighbours 1 Mn at 1.91 Å, 2 Co at 1.92–1.96 Å, 3 Li at 2.06–2.18 Å
O ×1 at 0.5629 0.1861 0.5830; neighbours 1 Mn at 1.84 Å, 1 Co at 1.91 Å, 4 Li at 2.02–2.08 Å
O ×1 at 0.5543 0.7097 0.0779; neighbours 3 Co at 1.89–1.91 Å, 3 Li at 2.06–2.21 Å
O ×1 at 0.8092 0.9524 0.8280; neighbours 2 Mn at 1.91–1.98 Å, 1 Co at 1.92 Å, 3 Li at 2.08–2.23 Å
O ×1 at 0.8170 0.4561 0.3180; neighbours 2 Co at 1.89–1.91 Å, 4 Li at 1.94–2.01 Å
O ×1 at 0.0558 0.7077 0.0724; neighbours 1 Mn at 1.88 Å, 2 Co at 1.96 Å, 3 Li at 2.06–2.13 Å
O ×1 at 0.0534 0.2011 0.5764; neighbours 1 Mn at 1.90 Å, 2 Co at 1.92 Å, 3 Li at 2.07–2.17 Å
O ×1 at 0.2946 0.4556 0.3180; neighbours 2 Co at 1.89 Å, 4 Li at 1.93–2.05 Å
O ×1 at 0.4464 0.2946 0.9215; neighbours 1 Mn at 1.91 Å, 2 Co at 1.92 Å, 3 Li at 2.06–2.25 Å
O ×1 at 0.7014 0.5414 0.6873; neighbours 1 Mn at 1.82 Å, 1 Co at 1.95 Å, 4 Li at 1.98–2.07 Å
O ×1 at 0.6978 0.0508 0.1722; neighbours 1 Mn at 1.90 Å, 2 Co at 1.92–1.97 Å, 3 Li at 2.10–2.12 Å
O ×1 at 0.9449 0.2920 0.9256; neighbours 2 Mn at 1.91–1.97 Å, 1 Co at 1.94 Å, 3 Li at 2.07–2.23 Å
O ×1 at 0.9462 0.7932 0.4243; neighbours 3 Co at 1.91 Å, 3 Li at 2.03–2.18 Å
O ×1 at 0.1936 0.0488 0.1715; neighbours 1 Mn at 1.89 Å, 2 Co at 1.91–1.96 Å, 3 Li at 2.10–2.16 Å
O ×1 at 0.1821 0.5416 0.6832; neighbours 2 Co at 1.87–1.92 Å, 4 Li at 1.96–2.01 Å
O ×1 at 0.4422 0.8134 0.4181; neighbours 2 Co at 1.89 Å, 4 Li at 1.97–2.00 Å
Volume 255.7 Å³ per formula unit, formation energy -1.897 eV/atom